# X3In, X = Pr, Nd, Sm, Tb, Ho, Er and Tm, space group P6_3/mmc (No. 194) (calculated, machine-learned potential, ±5 kJ/mol per atom)

compound,a (Å),c (Å),volume per formula unit (Å³),shortest distance from X (Å),formation energy from the elements (kJ/mol)
Pr3In,6.999,5.594,118.7,3.32,-139
Nd3In,6.963,5.577,117.1,3.32,-141
Sm3In,6.901,5.547,114.4,3.32,-146
Tb3In,6.828,5.513,111.3,3.32,-137
Ho3In,6.760,5.472,108.3,3.31,-135
Er3In,6.739,5.457,107.3,3.30,-131
Tm3In,6.722,5.442,106.5,3.31,-131

---

# J3Lu, J = Sm, Eu, Dy, Ho, Er, Tm and Yb, space group P6_3/mmc (No. 194) (±0.05 eV/atom)

compound  a (Å)  c (Å)  shortest distance from J (Å)  energy of formation (eV/atom)
Sm3Lu     7.165  5.726  3.52                          0.016
Eu3Lu     7.726  6.221  3.77                          0.147
Dy3Lu     7.072  5.612  3.46                          0.006
Ho3Lu     7.060  5.586  3.45                          0.008
Er3Lu     7.044  5.571  3.45                          0.006
Tm3Lu     7.022  5.560  3.44                          0.006
Yb3Lu     7.300  5.927  3.59                          0.109

---

# PmJ3, J = Nd, Sm, Eu, Tb, Dy, Ho and Er, space group P6_3/mmc (No. 194) (±1.2 kcal/mol per atom)

{"compound": "PmNd3", "a (Å)": "7.248", "c (Å)": "5.832", "shortest distance from J (Å)": "3.59", "formation energy from the elements (kcal/mol)": "2"}
{"compound": "PmSm3", "a (Å)": "7.199", "c (Å)": "5.784", "shortest distance from J (Å)": "3.56", "formation energy from the elements (kcal/mol)": "1"}
{"compound": "PmEu3", "a (Å)": "7.823", "c (Å)": "6.305", "shortest distance from J (Å)": "3.83", "formation energy from the elements (kcal/mol)": "11"}
{"compound": "PmTb3", "a (Å)": "7.166", "c (Å)": "5.720", "shortest distance from J (Å)": "3.53", "formation energy from the elements (kcal/mol)": "1"}
{"compound": "PmDy3", "a (Å)": "7.124", "c (Å)": "5.682", "shortest distance from J (Å)": "3.50", "formation energy from the elements (kcal/mol)": "1"}
{"compound": "PmHo3", "a (Å)": "7.114", "c (Å)": "5.656", "shortest distance from J (Å)": "3.49", "formation energy from the elements (kcal/mol)": "1"}
{"compound": "PmEr3", "a (Å)": "7.100", "c (Å)": "5.641", "shortest distance from J (Å)": "3.48", "formation energy from the elements (kcal/mol)": "0"}